# Relaxed crystal structures (computed, ±6 kJ/mol per atom)

Ta6Ni16Ge7
Space group Fm-3m (No. 225), 116 atoms in the conventional cell
Cell: a = 11.347 Å
Ta ×24; neighbours 8 Ni at 2.70–2.80 Å, 5 Ge at 2.89–3.41 Å, 4 Ta at 3.21 Å
Ni ×32; neighbours 4 Ge at 2.30–2.51 Å, 6 Ni at 2.58–2.66 Å, 3 Ta at 2.80 Å
Ni ×32; neighbours 3 Ge at 2.32 Å, 6 Ni at 2.58–2.67 Å, 3 Ta at 2.70 Å
Ge ×24; neighbours 8 Ni at 2.32–2.51 Å, 4 Ta at 2.89 Å
Ge ×4; neighbours 8 Ni at 2.30 Å, 6 Ta at 3.41 Å
Volume 365.2 Å³ per formula unit, formation energy -1222 kJ/mol
Same arrangement of atoms: Ho6Cu16Al7, Hf6Co16Si7, Nb6Ni16Ge7, Ta6Fe16Si7

---

BaAu3Ge
Space group I4mm (No. 107), 10 atoms in the conventional cell
Cell: a = 4.742 Å, c = 10.072 Å
Ba ×2; neighbours 13 Au at 3.40–3.99 Å, 5 Ge at 3.56–3.66 Å, 4 Ba at 4.74 Å
Ge ×2; neighbours 5 Au at 2.52–2.56 Å, 5 Ba at 3.56–3.66 Å
Au ×4; neighbours 2 Ge at 2.56 Å, 6 Au at 2.84–3.35 Å, 4 Ba at 3.40–3.52 Å
Au ×2; neighbours 1 Ge at 2.52 Å, 4 Au at 2.84 Å, 5 Ba at 3.51–3.99 Å
Volume 113.2 Å³ per formula unit, formation energy -221 kJ/mol

---

PuB2C
Space group R-3m (No. 166), 36 atoms in the conventional cell
Cell: a = 6.568 Å, c = 10.759 Å
Pu ×3; neighbours 6 C at 2.61 Å, 12 B at 3.00 Å, 8 Pu at 3.36–3.80 Å
Pu ×6; neighbours 3 C at 2.46 Å, 12 B at 2.70–2.87 Å, 8 Pu at 3.36–4.03 Å
B ×18; neighbours 1 C at 1.49 Å, 2 B at 1.80 Å, 6 Pu at 2.70–3.00 Å
C ×9; neighbours 2 B at 1.49 Å, 4 Pu at 2.46–2.61 Å
Volume 44.7 Å³ per formula unit, formation energy -198 kJ/mol
Same arrangement of atoms: NpB2C